## Relaxed crystal structures (computed, ±0.07 eV/atom)

### MgYb3
Space group P6_3/mmc (No. 194), 8 atoms in the conventional cell
Cell: a = 7.321 Å, c = 5.945 Å
Yb ×6 at 0.3395 0.1697 0.7500; neighbours 8 Yb at 3.59–3.73 Å, 4 Mg at 3.62–3.66 Å
Mg ×2 at 0.3333 0.6667 0.7500; neighbours 12 Yb at 3.62–3.66 Å
Volume 138.0 Å³ per formula unit, formation energy -0.006 eV/atom

---

### Li5CoMn2O8
Space group Cm (No. 8), 32 atoms in the conventional cell
Cell: a = 9.628 Å, b = 2.831 Å, c = 10.108 Å, β = 99.07 °
Li ×2 at 0.7555 0.0000 0.1299; neighbours 6 O at 2.00–2.13 Å
Li ×2 at 0.7540 0.5000 0.3910; neighbours 6 O at 1.96–2.30 Å
Li ×2 at 0.7288 0.0000 0.6104; neighbours 5 O at 2.03–2.08 Å
Li ×2 at 0.7483 0.5000 0.8605; neighbours 6 O at 1.94–2.35 Å
Li ×2 at 0.9989 0.0000 0.4975; neighbours 6 O at 2.06–2.13 Å
Mn ×2 at 0.5047 0.5000 0.0012; neighbours 6 O at 1.82–1.99 Å
Mn ×2 at 0.5065 0.0000 0.2601; neighbours 6 O at 1.76–2.06 Å
Co ×2 at 0.9856 0.5000 0.7212; neighbours 6 O at 1.76–2.52 Å
O ×2 at 0.6185 0.0000 0.9566; neighbours 2 Mn at 1.89 Å, 3 Li at 2.02–2.21 Å, 1 Co at 2.52 Å
O ×2 at 0.6118 0.5000 0.1860; neighbours 3 Mn at 1.96–1.99 Å, 3 Li at 2.12–2.30 Å
O ×2 at 0.6161 0.0000 0.4168; neighbours 1 Mn at 1.76 Å, 5 Li at 1.99–2.08 Å
O ×2 at 0.6180 0.5000 0.6938; neighbours 4 Li at 1.94–2.13 Å, 2 Co at 1.95 Å
O ×2 at 0.8910 0.0000 0.3019; neighbours 2 Mn at 1.89 Å, 4 Li at 2.00–2.22 Å
O ×2 at 0.8693 0.5000 0.5687; neighbours 1 Co at 1.76 Å, 5 Li at 1.96–2.09 Å
O ×2 at 0.8960 0.0000 0.8361; neighbours 1 Mn at 1.82 Å, 2 Li at 2.05 Å, 2 Co at 2.10 Å
O ×2 at 0.8971 0.5000 0.0681; neighbours 3 Mn at 1.94–2.06 Å, 3 Li at 2.13–2.35 Å
Volume 136.0 Å³ per formula unit, formation energy -1.995 eV/atom

---

### Ta2O5
Space group Pmmn (No. 59), 14 atoms in the conventional cell, origin choice 2
Cell: a = 3.830 Å, b = 12.890 Å, c = 3.900 Å
Ta ×4 at 0.7500 0.8967 0.0518; neighbours 6 O at 1.82–2.18 Å
O ×4 at 0.2500 0.9353 0.0050; neighbours 3 Ta at 1.99–2.18 Å
O ×4 at 0.7500 0.6004 0.5174; neighbours 2 Ta at 1.82–2.08 Å
O ×2 at 0.2500 0.2500 0.9899; neighbours 2 Ta at 1.90 Å
Volume 96.3 Å³ per formula unit, formation energy -3.045 eV/atom

---

### UH2CP2O13
Space group P-1 (No. 2), 76 atoms in the conventional cell
Cell: a = 9.768 Å, b = 10.818 Å, c = 11.486 Å, α = 68.61 °, β = 89.25 °, γ = 89.16 °
U ×2 at 0.7460 0.6459 0.9810; neighbours 7 O at 1.77–2.62 Å
U ×2 at 0.7455 0.9949 0.6309; neighbours 7 O at 1.76–2.64 Å
P ×2 at 0.3995 0.6766 0.8828; neighbours 3 O at 1.50–1.58 Å, 1 C at 1.79 Å
P ×2 at 0.9057 0.3269 0.1193; neighbours 3 O at 1.50–1.58 Å, 1 C at 1.79 Å
P ×2 at 0.5978 0.8702 0.4131; neighbours 3 O at 1.50–1.58 Å, 1 C at 1.80 Å
P ×2 at 0.0886 0.1263 0.5864; neighbours 3 O at 1.50–1.57 Å, 1 C at 1.80 Å
H ×2 at 0.2422 0.6753 0.0424; neighbours 1 C at 1.09 Å
H ×2 at 0.2396 0.8305 0.9149; neighbours 1 C at 1.09 Å
H ×2 at 0.7524 0.0318 0.2948; neighbours 1 C at 1.10 Å
H ×2 at 0.7579 0.8926 0.2458; neighbours 1 C at 1.09 Å
C ×2 at 0.2437 0.7233 0.9405; neighbours 2 H at 1.09 Å, 2 P at 1.79 Å
C ×2 at 0.7551 0.9232 0.3265; neighbours 2 H at 1.09 Å, 2 P at 1.80 Å
O ×2 at 0.7453 0.7199 0.0952; neighbours 1 U at 1.77 Å
O ×2 at 0.7458 0.5754 0.8641; neighbours 1 U at 1.77 Å
O ×2 at 0.6775 0.0120 0.9816; neighbours 2 O at 1.25–1.27 Å
O ×2 at 0.5191 0.7257 0.9351; neighbours 1 P at 1.51 Å, 1 U at 2.36 Å
O ×2 at 0.0301 0.2772 0.0701; neighbours 1 P at 1.51 Å, 1 U at 2.34 Å
O ×2 at 0.6071 0.4669 0.1008; neighbours 1 P at 1.50 Å, 1 U at 2.36 Å
O ×2 at 0.1088 0.5288 0.9008; neighbours 1 P at 1.50 Å, 1 U at 2.35 Å
O ×2 at 0.4156 0.7645 0.7399; neighbours 1 P at 1.58 Å
O ×2 at 0.9177 0.2409 0.2630; neighbours 1 P at 1.58 Å
O ×2 at 0.7455 0.1312 0.4884; neighbours 1 U at 1.76 Å
O ×2 at 0.7439 0.8665 0.7852; neighbours 2 U at 1.81–2.62 Å
O ×2 at 0.6118 0.8836 0.5378; neighbours 1 P at 1.50 Å, 1 U at 2.31 Å
O ×2 at 0.1080 0.1106 0.4629; neighbours 1 P at 1.50 Å, 1 U at 2.31 Å
O ×2 at 0.5221 0.0599 0.6679; neighbours 1 P at 1.52 Å, 1 U at 2.36 Å
O ×2 at 0.0305 0.9428 0.3307; neighbours 1 P at 1.52 Å, 1 U at 2.39 Å
O ×2 at 0.7750 0.1904 0.7145; neighbours 1 U at 2.64 Å
O ×2 at 0.5653 0.7229 0.4281; neighbours 1 P at 1.58 Å
O ×2 at 0.0525 0.2757 0.5633; neighbours 1 P at 1.57 Å
O ×2 at 0.5875 0.5069 0.6710; neighbours 2 O at 1.27 Å
O ×2 at 0.4017 0.9193 0.1029; neighbours 1 O at 1.25 Å
O ×2 at 0.8042 0.0188 0.9539; neighbours 1 O at 1.27 Å
O ×2 at 0.8589 0.5087 0.3621; neighbours 2 O at 1.26 Å
O ×2 at 0.5790 0.3948 0.7587; neighbours 1 O at 1.27 Å
O ×2 at 0.2952 0.4597 0.3774; neighbours 1 O at 1.27 Å
O ×2 at 0.2200 0.5852 0.6350; neighbours 1 O at 1.27 Å
O ×2 at 0.9823 0.5011 0.3309; neighbours 1 O at 1.26 Å
Volume 282.5 Å³ per formula unit, formation energy -1.104 eV/atom

* * *

## Relaxed crystal structures (±0.03 eV per atom)

### CsRb2ScF6
Space group Fm-3m (No. 225), 40 atoms in the conventional cell
Cell: a = 9.485 Å
Cs ×4 at 0.0000 0.0000 0.0000; neighbours 6 F at 2.74 Å
Rb ×8 at 0.2500 0.2500 0.2500; neighbours 12 F at 3.37 Å
Sc ×4 at 0.5000 0.0000 0.0000; neighbours 6 F at 2.00 Å
F ×24 at 0.2113 0.0000 0.5000; neighbours 1 Sc at 2.00 Å, 1 Cs at 2.74 Å, 4 Rb at 3.37 Å
Volume 213.3 Å³ per formula unit, formation energy -34.82 eV per formula unit
Same arrangement of atoms: K2AgFeF6, K2HgCrF6, CsRb2AuF6, Rb2KCoF6

### Ca2WTeO6
Space group P1 (No. 1), 10 atoms in the conventional cell
Cell: a = 5.551 Å, b = 5.803 Å, c = 5.962 Å, α = 63.15 °, β = 63.80 °, γ = 64.92 °
Ca ×1 at 0.6910 0.6934 0.9099; neighbours 6 O at 2.33–2.42 Å
Ca ×1 at 0.2177 0.2332 0.3309; neighbours 6 O at 2.31–2.48 Å
Te ×1 at 0.4640 0.4392 0.6497; neighbours 2 O at 2.00 Å
W ×1 at 0.9974 0.0065 0.9750; neighbours 6 O at 1.80–2.24 Å
O ×1 at 0.9543 0.2615 0.1041; neighbours 1 W at 1.85 Å, 2 Ca at 2.31–2.35 Å
O ×1 at 0.0572 0.8891 0.7024; neighbours 1 W at 1.88 Å, 2 Ca at 2.33 Å
O ×1 at 0.6546 0.9553 0.1470; neighbours 1 W at 1.80 Å, 2 Ca at 2.37–2.40 Å
O ×1 at 0.2130 0.7031 0.1465; neighbours 1 W at 1.80 Å, 2 Ca at 2.38–2.43 Å
O ×1 at 0.8335 0.3816 0.6788; neighbours 1 Te at 2.01 Å, 1 W at 2.23 Å, 2 Ca at 2.40–2.42 Å
O ×1 at 0.4009 0.1033 0.6952; neighbours 1 Te at 2.00 Å, 1 W at 2.24 Å, 2 Ca at 2.39–2.48 Å
Volume 147.6 Å³ per formula unit, formation energy -24.09 eV per formula unit